## Relaxed crystal structure (computed, ±5 kJ/mol per atom)

### Al2H4Si2O9
Space group Cc (No. 9), 68 atoms in the conventional cell
Cell: a = 8.697 Å, b = 5.363 Å, c = 19.336 Å, β = 101.90 °
Al ×4 at 0.8114 0.2380 0.7439
Al ×4 at 0.4956 0.4356 0.6625
Si ×4 at 0.5263 0.2167 0.5186
Si ×4 at 0.8924 0.2174 0.5145
H ×4 at 0.0247 0.3760 0.6172
H ×4 at 0.8498 0.8134 0.8527
H ×4 at 0.6557 0.2966 0.8903
H ×4 at 0.7764 0.7635 0.8301
O ×4 at 0.9520 0.4621 0.4803
O ×4 at 0.9390 0.9630 0.4802
O ×4 at 0.7095 0.2299 0.5146
O ×4 at 0.4985 0.2054 0.5980
O ×4 at 0.9963 0.2074 0.5985
O ×4 at 0.9525 0.2749 0.8283
O ×4 at 0.0013 0.4065 0.7765
O ×4 at 0.8270 0.9954 0.6908
O ×4 at 0.6583 0.4303 0.7272
Volume 220.6 Å³ per formula unit, formation energy -3054 kJ/mol